# Relaxed crystal structures (calculated, from a machine-learned potential, ±1.2 kcal/mol per atom)

FeCl3
Space group P1 (No. 1), 8 atoms in the conventional cell
Cell: a = 3.680 Å, b = 6.899 Å, c = 9.211 Å, α = 73.23 °, β = 78.51 °, γ = 74.75 °
Fe ×1 at 0.1556 0.5563 0.1274
Fe ×1 at 0.0917 0.1455 0.6648
Cl ×1 at 0.9848 0.8508 0.1800
Cl ×1 at 0.2645 0.9607 0.5036
Cl ×1 at 0.6979 0.3634 0.2332
Cl ×1 at 0.2628 0.5771 0.8877
Cl ×1 at 0.5514 0.0666 0.8239
Cl ×1 at 0.9810 0.4707 0.5613
Volume 107.0 Å³ per formula unit, formation energy -90 kcal/mol

IrSi3P3
Space group P1 (No. 1), 7 atoms in the conventional cell
Cell: a = 4.883 Å, b = 4.904 Å, c = 5.466 Å, α = 108.76 °, β = 108.06 °, γ = 95.22 °
Si ×1 at 0.4133 0.4007 0.6386
Si ×1 at 0.5945 0.5915 0.3656
Si ×1 at 0.2878 0.8417 0.8408
P ×1 at 0.1586 0.7082 0.1550
P ×1 at 0.8473 0.2926 0.8507
P ×1 at 0.7068 0.1607 0.1496
Ir ×1 at 0.9974 0.9988 0.4997
Volume 115.2 Å³ per formula unit, formation energy -63 kcal/mol

Ho3AlN
Space group Pm-3m (No. 221), 5 atoms in the conventional cell
Cell: a = 4.711 Å
Ho ×3 at 0.5000 0.5000 0.0000
Al ×1 at 0.0000 0.0000 0.0000
N ×1 at 0.5000 0.5000 0.5000
Volume 104.6 Å³ per formula unit, formation energy -115 kcal/mol

---

# Mixtures of solids and their lowest-energy products at 0 K

FeCl2 + EuCl2: no products of lower energy found
RhCl3 + RbCl: no products of lower energy found
AlCl3 + GaCl3: no products of lower energy found
OsTe2 + UTe3: no products of lower energy found

---

FeCl2 + GeCl4: no products of lower energy found
CuF2 + SbF3: no products of lower energy found
In2Se3 + USe3: no products of lower energy found
3 PdO + 2 Al -> 3 Pd + Al2O3   -1346 ± 15 kJ/mol
UTe3 + 2 Cu -> Cu2Te + UTe2   -26 ± 20 kJ/mol
LiI + PtI4: no products of lower energy found
3 PtCl2 + 2 Pr -> 3 Pt + 2 PrCl3   -1685 ± 20 kJ/mol
La2Te3 + Nd -> 2 LaTe + NdTe   -130 ± 20 kJ/mol
CoBr2 + PBr5: no products of lower energy found
RuBr3 + Al -> Ru + AlBr3   -359 ± 10 kJ/mol

---

FeCl2 + YbCl3: no products of lower energy found
3 GaN + 4 Sm ⟶ SmGa3 + 3 SmN   -195 ± 19 kcal/mol
3 HgBr2 + 2 Tm ⟶ 3 Hg + 2 TmBr3   -255 ± 5 kcal/mol